Crystal structures (calculated, machine-learned potential, ±1.2 kcal/mol per atom)

RbNdTe4
Space group P4/nbm (No. 125), 12 atoms in the conventional cell, origin choice 2
Cell: a = 6.884 Å, c = 8.956 Å
Rb ×2 at 0.2500 0.2500 0.0000; neighbours 8 Te at 3.73 Å, 2 Nd at 4.48 Å, 4 Rb at 4.87 Å
Nd ×2 at 0.2500 0.2500 0.5000; neighbours 8 Te at 3.24 Å, 2 Rb at 4.48 Å, 4 Nd at 4.87 Å
Te ×8 at 0.1074 0.6074 0.2926; neighbours 1 Te at 2.78 Å, 2 Nd at 3.24 Å, 2 Rb at 3.73 Å
Volume 212.2 Å³ per formula unit, formation energy -157 kcal/mol

Zr2V3Fe
Space group R-3m (No. 166), 18 atoms in the conventional cell
Cell: a = 5.246 Å, c = 12.098 Å
Zr ×6 at 0.3333 0.6667 0.2925; neighbours 9 V at 2.93–3.03 Å, 4 Zr at 3.04–3.19 Å, 3 Fe at 3.07 Å
V ×9 at 0.1667 0.8333 0.8333; neighbours 2 Fe at 2.52 Å, 4 V at 2.62 Å, 6 Zr at 2.93–3.03 Å
Fe ×3 at 0.6667 0.3333 0.3333; neighbours 6 V at 2.52 Å, 6 Zr at 3.07 Å
Volume 96.1 Å³ per formula unit, formation energy -21 kcal/mol

Crystal structure (±0.05 eV/atom)

### Be2CoPt
Space group Fm-3m (No. 225), 16 atoms in the conventional cell
Cell: a = 5.413 Å
Be ×8 at 0.2500 0.7500 0.2500; neighbours 4 Co at 2.34 Å, 4 Pt at 2.34 Å
Co ×4 at 0.0000 0.0000 0.0000; neighbours 8 Be at 2.34 Å, 6 Pt at 2.71 Å
Pt ×4 at 0.5000 0.5000 0.5000; neighbours 8 Be at 2.34 Å, 6 Co at 2.71 Å
Volume 39.7 Å³ per formula unit, formation energy -0.591 eV/atom
Same arrangement of atoms: CaCeCd2, TmCdHg2, MgZrZn2